# Crystal structures (calculated, machine-learned potential, ±3 kJ/mol per atom)

Re3Se4O9
Space group P-1 (No. 2), 32 atoms in the conventional cell
Cell: a = 9.242 Å, b = 9.251 Å, c = 9.284 Å, α = 107.96 °, β = 108.09 °, γ = 108.10 °
Re ×2 at 0.8944 0.9640 0.6974; neighbours 1 O at 1.68 Å, 4 Se at 2.50 Å
Re ×2 at 0.6953 0.8928 0.9622; neighbours 1 O at 1.68 Å, 4 Se at 2.50 Å
Re ×2 at 0.9638 0.6965 0.8941; neighbours 1 O at 1.68 Å, 4 Se at 2.50 Å
Se ×2 at 0.7569 0.1052 0.8483; neighbours 3 Re at 2.50 Å
Se ×2 at 0.8478 0.7564 0.1043; neighbours 3 Re at 2.50 Å
Se ×2 at 0.1069 0.8499 0.7591; neighbours 3 Re at 2.50 Å
Se ×2 at 0.7100 0.7099 0.7102; neighbours 3 Re at 2.50 Å
O ×2 at 0.8234 0.9364 0.4963; neighbours 1 Re at 1.68 Å
O ×2 at 0.4929 0.8210 0.9337; neighbours 1 Re at 1.68 Å
O ×2 at 0.9360 0.4948 0.8230; neighbours 1 Re at 1.68 Å
O ×2 at 0.8475 0.5309 0.3476; neighbours 1 O at 1.21 Å
O ×2 at 0.4147 0.7697 0.4693; neighbours 1 O at 1.21 Å
O ×2 at 0.4683 0.4138 0.7686; neighbours 1 O at 1.21 Å
O ×2 at 0.4728 0.6564 0.1570; neighbours 1 O at 1.21 Å
O ×2 at 0.2280 0.5289 0.5834; neighbours 1 O at 1.21 Å
O ×2 at 0.6559 0.1562 0.4721; neighbours 1 O at 1.21 Å
Volume 320.6 Å³ per formula unit, formation energy -479 kJ/mol

SrRe3Se4O11
Space group P1 (No. 1), 38 atoms in the conventional cell
Cell: a = 8.314 Å, b = 8.686 Å, c = 12.095 Å, α = 80.31 °, β = 70.74 °, γ = 66.50 °
Sr ×1 at 0.7505 0.0192 0.0557; neighbours 11 O at 2.47–3.07 Å
Sr ×1 at 0.2738 0.9541 0.9418; neighbours 11 O at 2.42–3.14 Å
Re ×1 at 0.4147 0.3756 0.3133; neighbours 2 O at 1.71–1.74 Å, 4 Se at 2.63–2.73 Å
Re ×1 at 0.6088 0.5997 0.6892; neighbours 2 O at 1.71–1.75 Å, 4 Se at 2.66–2.78 Å
Re ×1 at 0.4307 0.2531 0.6418; neighbours 1 O at 1.69 Å, 4 Se at 2.45–2.48 Å
Re ×1 at 0.5910 0.7176 0.3530; neighbours 1 O at 1.69 Å, 4 Se at 2.45–2.47 Å
Re ×1 at 0.1800 0.6840 0.5595; neighbours 1 O at 1.67 Å, 4 Se at 2.48–2.50 Å
Re ×1 at 0.8376 0.2812 0.4259; neighbours 1 O at 1.67 Å, 4 Se at 2.48 Å
Se ×1 at 0.6191 0.1430 0.4451; neighbours 3 Re at 2.48–2.73 Å
Se ×1 at 0.3978 0.8201 0.5503; neighbours 3 Re at 2.47–2.78 Å
Se ×1 at 0.3024 0.5301 0.7258; neighbours 3 Re at 2.45–2.73 Å
Se ×1 at 0.7202 0.4447 0.2608; neighbours 3 Re at 2.47–2.69 Å
Se ×1 at 0.3059 0.7025 0.3436; neighbours 3 Re at 2.47–2.66 Å
Se ×1 at 0.7161 0.2752 0.6437; neighbours 3 Re at 2.46–2.69 Å
Se ×1 at 0.2050 0.3965 0.5321; neighbours 3 Re at 2.46–2.63 Å
Se ×1 at 0.8092 0.5652 0.4655; neighbours 3 Re at 2.45–2.66 Å
O ×1 at 0.2060 0.4481 0.2866; neighbours 1 Re at 1.71 Å
O ×1 at 0.8208 0.5245 0.7105; neighbours 1 Re at 1.71 Å
O ×1 at 0.3710 0.1103 0.7420; neighbours 1 Re at 1.69 Å, 1 Sr at 2.61 Å
O ×1 at 0.6542 0.8646 0.2593; neighbours 1 Re at 1.69 Å, 1 Sr at 2.64 Å
O ×1 at 0.9631 0.8180 0.6049; neighbours 1 Re at 1.67 Å
O ×1 at 0.0565 0.1500 0.3840; neighbours 1 Re at 1.67 Å
O ×1 at 0.4693 0.6004 0.0347; neighbours 1 O at 1.21 Å, 1 Sr at 3.07 Å
O ×1 at 0.4197 0.5009 0.0106; neighbours 1 O at 1.21 Å
O ×1 at 0.4857 0.9438 0.0549; neighbours 1 O at 1.35 Å, 2 Sr at 2.53 Å
O ×1 at 0.5288 0.0294 0.9527; neighbours 1 O at 1.35 Å, 2 Sr at 2.50 Å
O ×1 at 0.9433 0.2074 0.8531; neighbours 2 O at 1.31–1.40 Å, 2 Sr at 3.07–3.14 Å
O ×1 at 0.0328 0.9056 0.1767; neighbours 2 O at 1.35 Å, 2 Sr at 2.93–2.96 Å
O ×1 at 0.8864 0.6834 0.9745; neighbours 1 O at 1.21 Å, 1 Sr at 2.89 Å
O ×1 at 0.1447 0.3134 0.9925; neighbours 1 O at 1.21 Å, 1 Sr at 2.97 Å
O ×1 at 0.5601 0.2276 0.2076; neighbours 1 Re at 1.74 Å, 1 Sr at 2.47 Å
O ×1 at 0.4521 0.7468 0.7942; neighbours 1 Re at 1.75 Å, 1 Sr at 2.42 Å
O ×1 at 0.0021 0.0319 0.8689; neighbours 1 O at 1.40 Å, 2 Sr at 2.50–2.54 Å
O ×1 at 0.9964 0.0666 0.1345; neighbours 1 O at 1.35 Å, 2 Sr at 2.67–2.71 Å
O ×1 at 0.8364 0.6404 0.9059; neighbours 1 O at 1.21 Å
O ×1 at 0.1606 0.3391 0.0827; neighbours 1 O at 1.21 Å
O ×1 at 0.7859 0.2827 0.9292; neighbours 1 O at 1.31 Å, 1 Sr at 2.59 Å
O ×1 at 0.0611 0.8032 0.0929; neighbours 1 O at 1.36 Å, 2 Sr at 2.65–2.66 Å
Volume 377.8 Å³ per formula unit, formation energy -1116 kJ/mol

Sm2ReO5
Space group P4/n (No. 85), 32 atoms in the conventional cell, origin choice 2
Cell: a = 8.580 Å, c = 5.708 Å
Sm ×8 at 0.6064 0.3999 0.2494; neighbours 8 O at 2.28–2.60 Å
Re ×2 at 0.2500 0.2500 0.1507; neighbours 4 O at 1.92 Å, 1 Re at 2.24 Å
Re ×2 at 0.2500 0.2500 0.5425; neighbours 4 O at 1.92 Å, 1 Re at 2.24 Å
O ×8 at 0.9506 0.8404 0.3964; neighbours 1 Re at 1.92 Å, 3 Sm at 2.43–2.53 Å
O ×8 at 0.9516 0.6587 0.8996; neighbours 1 Re at 1.92 Å, 3 Sm at 2.41–2.60 Å
O ×2 at 0.7500 0.2500 0.0000; neighbours 4 Sm at 2.28 Å
O ×2 at 0.7500 0.2500 0.5000; neighbours 4 Sm at 2.28 Å
Volume 105.0 Å³ per formula unit, formation energy -2332 kJ/mol
Same arrangement of atoms: Gd2ReO5, Eu2ReO5, Y2ReO5, Gd2AsO5

# Crystal structures (±0.7 kcal/mol per atom)

### Sm3Re2O9
Space group P-1 (No. 2), 28 atoms in the conventional cell
Cell: a = 5.478 Å, b = 6.778 Å, c = 10.791 Å, α = 76.53 °, β = 75.61 °, γ = 68.38 °
Sm ×2 at 0.0126 0.2100 0.2672; neighbours 9 O at 2.33–3.04 Å
Sm ×2 at 0.2249 0.1603 0.8837; neighbours 8 O at 2.30–2.69 Å
Sm ×2 at 0.2989 0.6057 0.3701; neighbours 10 O at 2.30–3.26 Å
Re ×2 at 0.3444 0.1258 0.5678; neighbours 6 O at 1.86–2.02 Å, 1 Re at 2.39 Å
Re ×2 at 0.5156 0.3856 0.0933; neighbours 4 O at 1.90–1.93 Å, 1 Re at 2.24 Å
O ×2 at 0.0565 0.1153 0.7210; neighbours 1 Re at 1.99 Å, 3 Sm at 2.30–2.39 Å
O ×2 at 0.0693 0.2049 0.4751; neighbours 1 Re at 1.86 Å, 3 Sm at 2.33–3.26 Å
O ×2 at 0.1781 0.5005 0.1989; neighbours 1 Re at 1.90 Å, 3 Sm at 2.36–2.69 Å
O ×2 at 0.2846 0.4226 0.5783; neighbours 1 Re at 1.94 Å, 4 Sm at 2.30–3.18 Å
O ×2 at 0.3896 0.1699 0.0705; neighbours 1 Re at 1.92 Å, 3 Sm at 2.43–2.55 Å
O ×2 at 0.5843 0.0746 0.6900; neighbours 1 Re at 1.97 Å, 3 Sm at 2.38–2.50 Å
O ×2 at 0.5927 0.1919 0.4026; neighbours 2 Re at 2.01 Å, 2 Sm at 2.43–2.66 Å
O ×2 at 0.6542 0.5252 0.1832; neighbours 1 Re at 1.93 Å, 3 Sm at 2.36–2.48 Å
O ×2 at 0.8705 0.1852 0.0621; neighbours 1 Re at 1.92 Å, 3 Sm at 2.36–2.58 Å
Volume 178.1 Å³ per formula unit, formation energy -912 kcal/mol

### Sm3ReO7
Space group Cmcm (No. 63), 44 atoms in the conventional cell
Cell: a = 10.666 Å, b = 7.283 Å, c = 7.502 Å
Sm ×8 at 0.2236 0.1994 0.2500; neighbours 7 O at 2.24–2.52 Å
Sm ×4 at 0.5000 0.0000 0.0000; neighbours 8 O at 2.34–2.66 Å
Re ×4 at 0.5000 0.5000 0.5000; neighbours 6 O at 1.96–1.98 Å
O ×8 at 0.6308 0.0244 0.7500; neighbours 4 Sm at 2.24–2.34 Å
O ×16 at 0.6276 0.3112 0.4613; neighbours 1 Re at 1.96 Å, 3 Sm at 2.39–2.66 Å
O ×4 at 0.5000 0.5875 0.2500; neighbours 2 Re at 1.98 Å, 2 Sm at 2.52 Å
Volume 145.7 Å³ per formula unit, formation energy -795 kcal/mol